Crystal structures (calculated, ±3 kJ/mol per atom)

CaMn16O32
Space group P1 (No. 1), 49 atoms in the conventional cell
Cell: a = 5.726 Å, b = 9.297 Å, c = 9.996 Å, α = 92.03 °, β = 90.08 °, γ = 90.20 °
Ca ×1 at 0.0023 0.5037 0.4620; neighbours 10 O at 2.44–3.13 Å
Mn ×1 at 0.4992 0.1734 0.6481; neighbours 6 O at 1.87–1.93 Å
Mn ×1 at 0.9991 0.1719 0.6508; neighbours 6 O at 1.87–1.92 Å
Mn ×1 at 0.4993 0.3441 0.1681; neighbours 6 O at 1.86–1.95 Å
Mn ×1 at 0.9996 0.3398 0.1627; neighbours 6 O at 1.87–1.93 Å
Mn ×1 at 0.0000 0.6575 0.8435; neighbours 6 O at 1.87–1.92 Å
Mn ×1 at 0.5004 0.6557 0.8416; neighbours 6 O at 1.87–1.94 Å
Mn ×1 at 0.0000 0.8302 0.3563; neighbours 6 O at 1.84–1.93 Å
Mn ×1 at 0.4999 0.8233 0.3632; neighbours 6 O at 1.88–2.07 Å
Mn ×1 at 0.2515 0.6726 0.1502; neighbours 6 O at 1.88–1.93 Å
Mn ×1 at 0.7532 0.6715 0.1510; neighbours 6 O at 1.88–1.91 Å
Mn ×1 at 0.2500 0.8414 0.6684; neighbours 6 O at 1.87–1.92 Å
Mn ×1 at 0.7500 0.8413 0.6683; neighbours 6 O at 1.87–1.92 Å
Mn ×1 at 0.2465 0.1576 0.3422; neighbours 6 O at 1.83–1.95 Å
Mn ×1 at 0.7492 0.1570 0.3420; neighbours 6 O at 1.86–1.95 Å
Mn ×1 at 0.2499 0.3260 0.8586; neighbours 6 O at 1.87–1.93 Å
Mn ×1 at 0.7494 0.3260 0.8586; neighbours 6 O at 1.88–1.93 Å
O ×1 at 0.2371 0.9637 0.3652; neighbours 3 Mn at 1.83–1.99 Å
O ×1 at 0.7559 0.9597 0.3647; neighbours 3 Mn at 1.85–1.93 Å
O ×1 at 0.2525 0.6855 0.9613; neighbours 3 Mn at 1.87–1.90 Å
O ×1 at 0.7491 0.6851 0.9613; neighbours 3 Mn at 1.87–1.91 Å
O ×1 at 0.2516 0.3115 0.0463; neighbours 3 Mn at 1.87–1.89 Å
O ×1 at 0.7469 0.3118 0.0464; neighbours 3 Mn at 1.87–1.89 Å
O ×1 at 0.2485 0.0421 0.6450; neighbours 3 Mn at 1.87–1.89 Å
O ×1 at 0.7493 0.0420 0.6448; neighbours 3 Mn at 1.87–1.89 Å
O ×1 at 0.0002 0.4567 0.8619; neighbours 3 Mn at 1.88 Å
O ×1 at 0.5001 0.4564 0.8616; neighbours 3 Mn at 1.87 Å
O ×1 at 0.9984 0.2024 0.4640; neighbours 3 Mn at 1.90 Å, 1 Ca at 2.80 Å
O ×1 at 0.4990 0.1894 0.4623; neighbours 3 Mn at 1.87–1.89 Å
O ×1 at 0.4996 0.8096 0.5505; neighbours 3 Mn at 1.87 Å
O ×1 at 0.9997 0.8022 0.5463; neighbours 3 Mn at 1.91–1.93 Å, 1 Ca at 2.87 Å
O ×1 at 0.5008 0.5419 0.1461; neighbours 3 Mn at 1.86–1.88 Å
O ×1 at 0.0021 0.5401 0.1427; neighbours 3 Mn at 1.88 Å
O ×1 at 0.5031 0.8034 0.1719; neighbours 3 Mn at 1.89–1.91 Å
O ×1 at 0.0020 0.8073 0.1669; neighbours 3 Mn at 1.90 Å
O ×1 at 0.0005 0.8530 0.7933; neighbours 3 Mn at 1.90 Å
O ×1 at 0.5006 0.8520 0.7935; neighbours 3 Mn at 1.90 Å
O ×1 at 0.9990 0.1917 0.8402; neighbours 3 Mn at 1.90 Å
O ×1 at 0.4990 0.1925 0.8382; neighbours 3 Mn at 1.90 Å
O ×1 at 0.4980 0.1480 0.2183; neighbours 3 Mn at 1.90 Å
O ×1 at 0.9978 0.1466 0.2162; neighbours 3 Mn at 1.89 Å
O ×1 at 0.2470 0.3104 0.6659; neighbours 3 Mn at 1.92–1.93 Å, 1 Ca at 3.10 Å
O ×1 at 0.7527 0.3103 0.6660; neighbours 3 Mn at 1.92–1.93 Å, 1 Ca at 3.11 Å
O ×1 at 0.2428 0.3598 0.2960; neighbours 3 Mn at 1.93–1.95 Å, 1 Ca at 2.51 Å
O ×1 at 0.7566 0.3588 0.2961; neighbours 3 Mn at 1.93–1.95 Å, 1 Ca at 2.52 Å
O ×1 at 0.2373 0.6842 0.3429; neighbours 3 Mn at 1.93–1.99 Å, 1 Ca at 2.48 Å
O ×1 at 0.7736 0.6790 0.3418; neighbours 3 Mn at 1.91–2.07 Å, 1 Ca at 2.44 Å
O ×1 at 0.2464 0.6428 0.7134; neighbours 3 Mn at 1.92–1.94 Å, 1 Ca at 3.11 Å
O ×1 at 0.7529 0.6428 0.7136; neighbours 3 Mn at 1.92–1.93 Å, 1 Ca at 3.13 Å
Volume 531.8 Å³ per formula unit, formation energy -9058 kJ/mol

Ca3Mn4O8
Space group Pc (No. 7), 60 atoms in the conventional cell
Cell: a = 11.105 Å, b = 5.976 Å, c = 11.529 Å, β = 90.91 °
Ca ×2 at 0.0171 0.5002 0.7600; neighbours 6 O at 2.24–2.45 Å
Ca ×2 at 0.5088 0.4858 0.7610; neighbours 6 O at 2.22–2.42 Å
Ca ×2 at 0.0050 0.9890 0.7605; neighbours 6 O at 2.19–2.45 Å
Ca ×2 at 0.5206 0.0030 0.7622; neighbours 6 O at 2.25–2.41 Å
Ca ×2 at 0.2419 0.7567 0.4840; neighbours 6 O at 2.27–2.52 Å
Ca ×2 at 0.7399 0.7372 0.9836; neighbours 6 O at 2.33–2.55 Å
Mn ×2 at 0.7664 0.4898 0.7307; neighbours 5 O at 1.92–2.20 Å
Mn ×2 at 0.2698 0.4879 0.7100; neighbours 5 O at 2.06–2.28 Å
Mn ×2 at 0.7678 0.9804 0.7043; neighbours 5 O at 2.04–2.30 Å
Mn ×2 at 0.2673 0.9878 0.7322; neighbours 5 O at 1.92–2.20 Å
Mn ×2 at 0.9632 0.2578 0.9963; neighbours 5 O at 1.93–2.46 Å
Mn ×2 at 0.5153 0.2530 0.0250; neighbours 5 O at 1.89–2.35 Å
Mn ×2 at 0.0315 0.2411 0.5282; neighbours 5 O at 2.03–2.31 Å
Mn ×2 at 0.4466 0.2422 0.4872; neighbours 5 O at 2.08–2.25 Å
O ×2 at 0.6416 0.7240 0.6895; neighbours 3 Mn at 2.02–2.35 Å, 2 Ca at 2.22–2.31 Å
O ×2 at 0.1559 0.7588 0.6852; neighbours 2 Mn at 1.92–2.07 Å, 3 Ca at 2.35–2.52 Å
O ×2 at 0.6571 0.7408 0.1812; neighbours 2 Mn at 1.92–2.09 Å, 3 Ca at 2.33–2.47 Å
O ×2 at 0.1466 0.7780 0.1830; neighbours 3 Mn at 2.01–2.18 Å, 2 Ca at 2.29–2.38 Å
O ×2 at 0.5820 0.4926 0.9410; neighbours 2 Mn at 1.89–2.25 Å, 2 Ca at 2.22–2.33 Å
O ×2 at 0.0800 0.4750 0.9448; neighbours 2 Mn at 1.93–2.03 Å, 2 Ca at 2.24–2.31 Å
O ×2 at 0.5849 0.0057 0.9486; neighbours 2 Mn at 1.89–2.18 Å, 2 Ca at 2.25–2.38 Å
O ×2 at 0.0762 0.0373 0.9375; neighbours 2 Mn at 1.95–2.03 Å, 2 Ca at 2.19–2.27 Å
O ×2 at 0.8666 0.2620 0.8032; neighbours 3 Mn at 1.94–2.46 Å, 2 Ca at 2.26–2.30 Å
O ×2 at 0.3543 0.2281 0.8073; neighbours 2 Mn at 1.93–2.13 Å, 3 Ca at 2.35–2.41 Å
O ×2 at 0.8541 0.2720 0.3080; neighbours 2 Mn at 1.93–2.14 Å, 3 Ca at 2.34–2.41 Å
O ×2 at 0.3650 0.2378 0.3143; neighbours 3 Mn at 1.96–2.28 Å, 2 Ca at 2.34–2.38 Å
O ×2 at 0.8907 0.5024 0.5840; neighbours 3 Mn at 1.94–2.31 Å, 2 Ca at 2.45–2.48 Å
O ×2 at 0.3954 0.5227 0.5814; neighbours 3 Mn at 2.00–2.08 Å, 2 Ca at 2.42–2.46 Å
O ×2 at 0.8917 0.9933 0.5760; neighbours 3 Mn at 1.94–2.22 Å, 2 Ca at 2.45–2.55 Å
O ×2 at 0.3964 0.9685 0.5897; neighbours 3 Mn at 2.02–2.20 Å, 2 Ca at 2.41–2.44 Å
Volume 191.3 Å³ per formula unit, formation energy -3497 kJ/mol

CaMn2O4
Space group Pbcm (No. 57), 28 atoms in the conventional cell
Cell: a = 3.135 Å, b = 9.957 Å, c = 9.663 Å
Ca ×4 at 0.1886 0.3519 0.2500; neighbours 8 O at 2.27–2.63 Å
Mn ×8 at 0.7099 0.3884 0.5688; neighbours 6 O at 1.90–2.45 Å
O ×4 at 0.1005 0.2500 0.5000; neighbours 4 Mn at 1.96–2.45 Å, 2 Ca at 2.63 Å
O ×4 at 0.6952 0.3154 0.7500; neighbours 2 Mn at 1.90 Å, 2 Ca at 2.27–2.30 Å
O ×8 at 0.2950 0.9739 0.3920; neighbours 3 Mn at 1.91–2.32 Å, 2 Ca at 2.38–2.45 Å
Volume 75.4 Å³ per formula unit, formation energy -1679 kJ/mol